Ternary sulfides from Tl2S and sulfides of group 13 (calculated, machine-learned potential, ±2 kcal/mol)

| element | reaction | energy per formula unit of product (kcal/mol) | change in volume (%) |
| --- | --- | --- | --- |
| B | B2S3 + Tl2S → 2 TlBS2 | -5 | 0.4 |
| Al | Al2S3 + Tl2S → 2 TlAlS2 | -9 | 11.0 |
| Ga | Ga2S3 + Tl2S → 2 TlGaS2 | -9 | 3.1 |
| In | In2S3 + Tl2S → 2 TlInS2 | -6 | -6.9 |

* * *

Ternary sulfides from Na2S and sulfides of the 3d metals (±20 kJ/mol)

| element | reaction | energy per formula unit of product (kJ/mol) |
| --- | --- | --- |
| Mn | MnS + 3 Na2S ⟶ Na6MnS4 | −27 |
| Fe | FeS + 3 Na2S ⟶ Na6FeS4 | −27 |
| Co | CoS + 3 Na2S ⟶ Na6CoS4 | −23 |
| Zn | ZnS + 3 Na2S ⟶ Na6ZnS4 | −23 |

* * *

Average K voltages between lowest structures, 0 K (±0.16 V)

| composition without K | step | K per unit of it | voltage against K metal (V) |
| --- | --- | --- | --- |
| VS4 | VS4 to K3VS4 | 0 to 3 | 2.44 |
| V3S4 | V3S4 to KV6S8 | 0 to 0.5 | 1.88 |
| V5S8 | V5S8 to KV10S16 | 0 to 0.5 | 2.46 |
| V5S8 | KV10S16 to KV5S8 | 0.5 to 1 | 2.31 |
| ZrS2 | ZrS2 to KZrS2 | 0 to 1 | 1.71 |

* * *

Average Li voltages between lowest structures, 0 K (±0.12 V)

composition without Li	step	Li per unit of it	voltage against Li metal (V)
BiS2	BiS2 to LiBiS2	0 to 1	2.31
CoS2	CoS2 to LiCoS2	0 to 1	2.14
Cr4GaS8	Cr4GaS8 to LiCr4GaS8	0 to 1	3.23

* * *

Ternary sulfides from Ag2S and sulfides of the lanthanides (±9 kJ/mol)

| element | reaction | reaction energy per formula unit formed (kJ/mol) | change in volume (%) |
| --- | --- | --- | --- |
| Sm | Sm2S3 + Ag2S ⟶ 2 AgSmS2 | 3 | 9.7 |
| Gd | Gd2S3 + Ag2S ⟶ 2 AgGdS2 | 4 | 8.9 |
| Tb | Tb2S3 + Ag2S ⟶ 2 AgTbS2 | 0 | 8.4 |
| Dy | Dy2S3 + Ag2S ⟶ 2 AgDyS2 | -7 | 8.7 |
| Ho | Ho2S3 + Ag2S ⟶ 2 AgHoS2 | -9 | 8.4 |
| Er | Er2S3 + Ag2S ⟶ 2 AgErS2 | -10 | 8.3 |
| Tm | Tm2S3 + Ag2S ⟶ 2 AgTmS2 | -9 | -4.2 |
| Yb | Yb2S3 + Ag2S ⟶ 2 AgYbS2 | -17 | -5.9 |
| Lu | Lu2S3 + Ag2S ⟶ 2 AgLuS2 | -5 | -7.4 |

* * *

Ternary sulfides from Na2S and sulfides of group 3 (±2 kcal/mol)

element	reaction	reaction energy per formula unit formed (kcal/mol)	change in volume (%)
Sc	Sc2S3 + Na2S -> 2 NaScS2	-16	-8.4
Y	Y2S3 + Na2S -> 2 NaYS2	-15	2.2
La	La2S3 + Na2S -> 2 NaLaS2	-6	4.6